Relaxed crystal structures (computed, ±0.05 eV/atom)

### YVTe2O8
Space group P2_1/c (No. 14), 48 atoms in the conventional cell
Cell: a = 5.415 Å, b = 21.206 Å, c = 7.544 Å, β = 133.39 °
Y ×4 at 0.5011 0.0003 0.2523; neighbours 8 O at 2.30–2.43 Å
V ×4 at 0.5172 0.2521 0.2868; neighbours 6 O at 1.64–2.32 Å
Te ×4 at 0.1174 0.1100 0.8102; neighbours 3 O at 1.87–1.89 Å
Te ×4 at 0.1477 0.1357 0.3265; neighbours 3 O at 1.85–1.92 Å
O ×4 at 0.9879 0.0589 0.5546; neighbours 1 Te at 1.88 Å, 2 Y at 2.33–2.41 Å
O ×4 at 0.9850 0.0587 0.9345; neighbours 1 Te at 1.87 Å, 2 Y at 2.32–2.43 Å
O ×4 at 0.5395 0.0673 0.0194; neighbours 1 Te at 1.89 Å, 2 Y at 2.38 Å
O ×4 at 0.3575 0.0576 0.4290; neighbours 1 Te at 1.85 Å, 2 Y at 2.30 Å
O ×4 at 0.4207 0.1641 0.2659; neighbours 1 V at 1.92 Å, 1 Te at 1.92 Å
O ×4 at 0.4349 0.1646 0.6537; neighbours 1 Te at 1.90 Å, 1 V at 1.93 Å
O ×4 at 0.4601 0.2304 0.9717; neighbours 2 V at 1.66–2.22 Å
O ×4 at 0.9317 0.2509 0.9665; neighbours 2 V at 1.64–2.32 Å
Volume 157.4 Å³ per formula unit, formation energy -2.182 eV/atom

### RbTmP4O12
Space group P2_1/c (No. 14), 72 atoms in the conventional cell
Cell: a = 10.172 Å, b = 8.790 Å, c = 12.650 Å, β = 124.38 °
Rb ×4 at 0.2340 0.0646 0.0440; neighbours 13 O at 2.88–3.70 Å
Tm ×4 at 0.6842 0.2721 0.1827; neighbours 8 O at 2.26–2.40 Å
P ×4 at 0.0235 0.0238 0.2783; neighbours 4 O at 1.48–1.60 Å
P ×4 at 0.3255 0.1711 0.3670; neighbours 4 O at 1.48–1.60 Å
P ×4 at 0.3888 0.4070 0.2415; neighbours 4 O at 1.48–1.60 Å
P ×4 at 0.8027 0.1110 0.4763; neighbours 4 O at 1.48–1.60 Å
O ×4 at 0.9650 0.4495 0.1010; neighbours 2 P at 1.60 Å
O ×4 at 0.5747 0.0415 0.1755; neighbours 1 P at 1.48 Å, 1 Tm at 2.29 Å, 1 Rb at 2.88 Å
O ×4 at 0.8634 0.0927 0.1954; neighbours 1 P at 1.48 Å, 1 Tm at 2.35 Å, 1 Rb at 2.95 Å
O ×4 at 0.5233 0.3211 0.2563; neighbours 1 P at 1.48 Å, 1 Tm at 2.34 Å, 2 Rb at 3.16–3.47 Å
O ×4 at 0.9281 0.4130 0.2828; neighbours 1 P at 1.49 Å, 1 Tm at 2.40 Å, 2 Rb at 3.00–3.66 Å
O ×4 at 0.3713 0.0272 0.3350; neighbours 1 P at 1.48 Å, 1 Tm at 2.29 Å, 1 Rb at 3.13 Å
O ×4 at 0.1542 0.1559 0.3440; neighbours 2 P at 1.60 Å, 1 Rb at 3.28 Å
O ×4 at 0.2783 0.2903 0.2550; neighbours 2 P at 1.60 Å, 1 Rb at 3.15 Å
O ×4 at 0.7016 0.3310 0.0172; neighbours 1 P at 1.48 Å, 1 Tm at 2.26 Å, 1 Rb at 3.70 Å
O ×4 at 0.8385 0.2132 0.4022; neighbours 1 P at 1.48 Å, 1 Tm at 2.35 Å, 1 Rb at 3.33 Å
O ×4 at 0.2659 0.4516 0.0956; neighbours 2 P at 1.59 Å, 1 Rb at 3.44 Å
O ×4 at 0.4299 0.2441 0.4938; neighbours 1 P at 1.48 Å, 1 Tm at 2.33 Å, 1 Rb at 2.94 Å
Volume 233.4 Å³ per formula unit, formation energy -2.794 eV/atom

### Ca3Ni4Ga4
Space group I-43m (No. 217), 22 atoms in the conventional cell
Cell: a = 7.359 Å
Ca ×6 at 0.0000 0.5000 0.0000; neighbours 8 Ga at 3.03–3.48 Å, 4 Ni at 3.06 Å, 4 Ca at 3.68 Å
Ga ×8 at 0.8048 0.8048 0.8048; neighbours 4 Ni at 2.32–2.46 Å, 6 Ca at 3.03–3.48 Å
Ni ×8 at 0.8773 0.1227 0.8773; neighbours 4 Ga at 2.32–2.46 Å, 3 Ni at 2.55 Å, 3 Ca at 3.06 Å
Volume 199.3 Å³ per formula unit, formation energy -0.473 eV/atom

### Sc2O3
Space group R-3 (No. 148), 30 atoms in the conventional cell
Cell: a = 5.371 Å, c = 14.673 Å
Sc ×3 at 0.6667 0.3333 0.3333; neighbours 6 O at 2.11 Å
Sc ×6 at 0.6667 0.3333 0.0329; neighbours 6 O at 2.04–2.23 Å
Sc ×3 at 0.3333 0.6667 0.1667; neighbours 6 O at 2.12 Å
O ×18 at 0.3160 0.3599 0.0724; neighbours 4 Sc at 2.04–2.23 Å
Volume 61.1 Å³ per formula unit, formation energy -3.882 eV/atom

### CaSmGa3O7
Space group Cmm2 (No. 35), 48 atoms in the conventional cell
Cell: a = 11.083 Å, b = 11.165 Å, c = 5.181 Å
Ca ×4 at 0.1598 0.0000 0.4829; neighbours 8 O at 2.41–2.96 Å
Sm ×4 at 0.0000 0.6620 0.5099; neighbours 8 O at 2.37–2.84 Å
Ga ×4 at 0.7500 0.7500 0.0044; neighbours 4 O at 1.82 Å
Ga ×4 at 0.3546 0.0000 0.0363; neighbours 4 O at 1.80–1.84 Å
Ga ×4 at 0.0000 0.8561 0.9608; neighbours 4 O at 1.79–1.85 Å
O ×4 at 0.3673 0.0000 0.6898; neighbours 1 Ga at 1.80 Å, 2 Sm at 2.51 Å, 1 Ca at 2.54 Å
O ×4 at 0.0000 0.8531 0.3069; neighbours 1 Ga at 1.79 Å, 1 Sm at 2.38 Å, 2 Ca at 2.58 Å
O ×2 at 0.0000 0.0000 0.7973; neighbours 2 Ga at 1.82 Å, 2 Ca at 2.41 Å
O ×2 at 0.0000 0.5000 0.2078; neighbours 2 Ga at 1.84 Å, 2 Sm at 2.39 Å
O ×8 at 0.2869 0.1251 0.2156; neighbours 2 Ga at 1.82–1.84 Å, 1 Ca at 2.42 Å, 1 Sm at 2.84 Å
O ×8 at 0.1232 0.7785 0.7876; neighbours 2 Ga at 1.83–1.85 Å, 1 Sm at 2.37 Å, 1 Ca at 2.96 Å
Volume 160.3 Å³ per formula unit, formation energy -2.787 eV/atom

### Li5Mn2C2P2O14
Space group P1 (No. 1), 25 atoms in the conventional cell
Cell: a = 4.998 Å, b = 6.314 Å, c = 8.427 Å, α = 94.25 °, β = 95.21 °, γ = 93.18 °
Li ×1 at 0.8002 0.2198 0.9060; neighbours 3 O at 1.87–1.94 Å
Li ×1 at 0.2841 0.4373 0.7389; neighbours 4 O at 1.90–2.09 Å
Li ×1 at 0.7157 0.5415 0.2622; neighbours 4 O at 1.94–2.14 Å
Li ×1 at 0.6321 0.0124 0.2509; neighbours 4 O at 1.91–2.10 Å
Li ×1 at 0.2027 0.7496 0.1069; neighbours 4 O at 1.85–2.19 Å
Mn ×1 at 0.1986 0.2586 0.3445; neighbours 6 O at 2.07–2.36 Å
Mn ×1 at 0.8159 0.7500 0.6667; neighbours 6 O at 1.89–2.31 Å
P ×1 at 0.7285 0.2395 0.5872; neighbours 4 O at 1.52–1.56 Å
P ×1 at 0.2654 0.7532 0.4155; neighbours 4 O at 1.52–1.54 Å
C ×1 at 0.6898 0.7377 0.9495; neighbours 3 O at 1.27–1.30 Å
C ×1 at 0.3394 0.2723 0.0451; neighbours 3 O at 1.26–1.31 Å
O ×1 at 0.9414 0.7629 0.9384; neighbours 1 C at 1.27 Å, 1 Li at 1.85 Å, 1 Mn at 2.31 Å
O ×1 at 0.4283 0.2884 0.9109; neighbours 1 C at 1.26 Å, 2 Li at 1.90–1.94 Å
O ×1 at 0.5392 0.7066 0.8141; neighbours 1 C at 1.30 Å, 1 Mn at 1.96 Å, 1 Li at 2.09 Å
O ×1 at 0.7774 0.0593 0.6993; neighbours 1 P at 1.55 Å, 1 Li at 1.94 Å, 1 Mn at 1.97 Å
O ×1 at 0.8913 0.4400 0.6748; neighbours 1 P at 1.56 Å, 1 Li at 1.99 Å, 1 Mn at 2.02 Å
O ×1 at 0.4327 0.2868 0.5662; neighbours 1 P at 1.52 Å, 1 Li at 1.91 Å, 1 Mn at 2.10 Å
O ×1 at 0.1389 0.7995 0.5709; neighbours 1 P at 1.52 Å, 1 Mn at 1.89 Å
O ×1 at 0.8286 0.1819 0.4254; neighbours 1 P at 1.52 Å, 1 Li at 1.91 Å, 1 Mn at 2.07 Å
O ×1 at 0.5600 0.6979 0.4495; neighbours 1 P at 1.54 Å, 1 Li at 2.04 Å, 1 Mn at 2.13 Å
O ×1 at 0.1039 0.5723 0.3093; neighbours 1 P at 1.54 Å, 2 Li at 1.94–2.19 Å, 1 Mn at 2.10 Å
O ×1 at 0.2657 0.9382 0.3070; neighbours 1 P at 1.54 Å, 2 Li at 1.97 Å, 1 Mn at 2.07 Å
O ×1 at 0.5101 0.2812 0.1734; neighbours 1 C at 1.31 Å, 2 Li at 1.95–1.97 Å, 1 Mn at 2.22 Å
O ×1 at 0.5868 0.7478 0.0830; neighbours 1 C at 1.28 Å, 3 Li at 1.95–2.14 Å
O ×1 at 0.0897 0.2474 0.0651; neighbours 1 C at 1.28 Å, 1 Li at 1.87 Å, 1 Mn at 2.36 Å
Volume 263.6 Å³ per formula unit, formation energy -2.279 eV/atom